Crystal structure (computed, ±0.03 eV/atom)

AlPO4
Space group P1 (No. 1), 12 atoms in the conventional cell
Cell: a = 5.011 Å, b = 5.014 Å, c = 8.333 Å, α = 91.18 °, β = 91.11 °, γ = 119.09 °
Al ×1 at 0.3635 0.6943 0.4381; neighbours 4 O at 1.73 Å
Al ×1 at 0.6326 0.3015 0.9370; neighbours 4 O at 1.73 Å
P ×1 at 0.7010 0.3623 0.5635; neighbours 4 O at 1.52 Å
P ×1 at 0.3008 0.6395 0.0631; neighbours 4 O at 1.52 Å
O ×1 at 0.9956 0.3786 0.0003; neighbours 1 P at 1.52 Å, 1 Al at 1.73 Å
O ×1 at 0.5023 0.4392 0.4545; neighbours 1 P at 1.52 Å, 1 Al at 1.73 Å
O ×1 at 0.0374 0.5891 0.5463; neighbours 1 P at 1.52 Å, 1 Al at 1.73 Å
O ×1 at 0.2799 0.7164 0.2381; neighbours 1 P at 1.52 Å, 1 Al at 1.73 Å
O ×1 at 0.6168 0.3754 0.7364; neighbours 1 P at 1.52 Å, 1 Al at 1.73 Å
O ×1 at 0.3817 0.9189 0.9643; neighbours 1 P at 1.52 Å, 1 Al at 1.73 Å
O ×1 at 0.5421 0.5404 0.0487; neighbours 1 P at 1.52 Å, 1 Al at 1.73 Å
O ×1 at 0.6463 0.0443 0.5161; neighbours 1 P at 1.52 Å, 1 Al at 1.73 Å
Volume 91.4 Å³ per formula unit, formation energy −3.004 eV/atom

---

Crystal structures (±5 kJ/mol per atom)

### Y3Pd8Sb4
Space group Fm-3m (No. 225), 120 atoms in the conventional cell
Cell: a = 13.047 Å
Y ×24 at 0.7746 0.0000 0.5000; neighbours 6 Sb at 2.94–3.58 Å, 8 Pd at 2.99–3.19 Å, 4 Y at 4.16 Å
Sb ×4 at 0.5000 0.5000 0.0000; neighbours 8 Pd at 2.69 Å, 6 Y at 3.58 Å
Sb ×24 at 0.5000 0.7500 0.2500; neighbours 8 Pd at 2.66–2.87 Å, 4 Y at 3.28 Å
Sb ×4 at 0.5000 0.0000 0.0000; neighbours 6 Y at 2.94 Å
Pd ×32 at 0.6189 0.1189 0.6189; neighbours 4 Sb at 2.69–2.87 Å, 6 Pd at 2.92–3.10 Å, 3 Y at 2.99 Å
Pd ×32 at 0.8320 0.3320 0.8320; neighbours 3 Sb at 2.66 Å, 6 Pd at 2.92–3.03 Å, 3 Y at 3.19 Å
Volume 277.6 Å³ per formula unit, formation energy -1391 kJ/mol

---

### SbOF3
Space group P-1 (No. 2), 20 atoms in the conventional cell
Cell: a = 5.519 Å, b = 7.758 Å, c = 7.778 Å, α = 76.01 °, β = 74.49 °, γ = 79.27 °
Sb ×2 at 0.6839 0.5267 0.7900; neighbours 4 F at 1.85–2.06 Å, 2 O at 1.89 Å
Sb ×2 at 0.0133 0.1815 0.5751; neighbours 4 F at 1.85–2.07 Å, 2 O at 1.90 Å
O ×2 at 0.8566 0.7279 0.6760; neighbours 2 Sb at 1.89 Å
O ×2 at 0.7702 0.3852 0.6095; neighbours 2 Sb at 1.90 Å
F ×2 at 0.5460 0.6401 0.0130; neighbours 2 Sb at 2.04–2.06 Å
F ×2 at 0.8869 0.0439 0.7998; neighbours 1 Sb at 1.85 Å
F ×2 at 0.9299 0.3968 0.9087; neighbours 1 Sb at 1.85 Å
F ×2 at 0.3801 0.6279 0.7287; neighbours 1 Sb at 1.85 Å
F ×2 at 0.7081 0.7817 0.3545; neighbours 1 Sb at 1.85 Å
F ×2 at 0.7911 0.0597 0.4842; neighbours 2 Sb at 2.03–2.07 Å
Volume 77.2 Å³ per formula unit, formation energy -1001 kJ/mol